Crystal structures (calculated, machine-learned potential, ±0.03 eV/atom)

Co2AsClO4
Space group P2_1/m (No. 11), 16 atoms in the conventional cell
Cell: a = 4.925 Å, b = 6.616 Å, c = 6.801 Å, β = 90.94 °
Co ×2 at 0.5000 0.0000 0.0000
Co ×2 at 0.1485 0.2500 0.7302
As ×2 at 0.9930 0.7500 0.7627
Cl ×2 at 0.6645 0.2500 0.7589
O ×4 at 0.8048 0.0467 0.2013
O ×2 at 0.1739 0.2500 0.4482
O ×2 at 0.2523 0.2500 0.0595
Volume 110.8 Å³ per formula unit, formation energy -1.399 eV/atom

Cs3As2Cl9
Space group P-3m1 (No. 164), 14 atoms in the conventional cell
Cell: a = 7.296 Å, c = 8.862 Å
Cs ×1 at 0.0000 0.0000 0.5000
Cs ×2 at 0.6667 0.3333 0.1796
As ×2 at 0.6667 0.3333 0.6897
Cl ×3 at 0.5000 0.0000 0.5000
Cl ×6 at 0.1796 0.8204 0.1677
Volume 408.5 Å³ per formula unit, formation energy -1.530 eV/atom

Cs3AsCl6
Space group Fm-3m (No. 225), 40 atoms in the conventional cell
Cell: a = 11.249 Å
Cs ×8 at 0.7500 0.7500 0.2500
Cs ×4 at 0.5000 0.5000 0.0000
As ×4 at 0.0000 0.5000 0.0000
Cl ×24 at 0.7195 0.0000 0.0000
Volume 355.9 Å³ per formula unit, formation energy -1.668 eV/atom

Cs2KAsCl6
Space group Fm-3m (No. 225), 40 atoms in the conventional cell
Cell: a = 10.767 Å
Cs ×8 at 0.7500 0.2500 0.2500
K ×4 at 0.0000 0.0000 0.5000
As ×4 at 0.5000 0.5000 0.0000
Cl ×24 at 0.7294 0.0000 0.5000
Volume 312.0 Å³ per formula unit, formation energy -1.711 eV/atom

Cs2RbAsCl6
Space group Fm-3m (No. 225), 40 atoms in the conventional cell
Cell: a = 10.974 Å
Cs ×8 at 0.2500 0.7500 0.2500
Rb ×4 at 0.5000 0.5000 0.5000
As ×4 at 0.0000 0.5000 0.5000
Cl ×24 at 0.2250 0.5000 0.5000
Volume 330.4 Å³ per formula unit, formation energy -1.691 eV/atom

CuHg3As2Cl3
Space group C2/c (No. 15), 108 atoms in the conventional cell
Cell: a = 24.333 Å, b = 9.117 Å, c = 14.713 Å, β = 124.35 °
Cu ×8 at 0.8349 0.2343 0.7203
Cu ×4 at 0.5000 0.2375 0.7500
Hg ×8 at 0.3355 0.0027 0.0048
Hg ×4 at 0.5000 0.5000 0.5000
Hg ×4 at 0.5000 0.6954 0.7500
Hg ×8 at 0.6710 0.4963 0.5047
Hg ×8 at 0.6706 0.2159 0.7479
Hg ×4 at 0.5000 0.0000 0.5000
As ×8 at 0.6007 0.1423 0.5510
As ×8 at 0.7298 0.1430 0.9445
As ×8 at 0.4329 0.6346 0.5505
Cl ×8 at 0.7715 0.3670 0.7589
Cl ×8 at 0.4183 0.9066 0.7493
Cl ×4 at 0.2500 0.7500 0.5000
Cl ×8 at 0.5562 0.2448 0.9247
Cl ×8 at 0.6240 0.5034 0.7538
Volume 224.6 Å³ per formula unit, formation energy -0.495 eV/atom

Cu4La5As4Cl2O4
Space group I4/mmm (No. 139), 38 atoms in the conventional cell
Cell: a = 4.109 Å, c = 41.165 Å
La ×4 at 0.5000 0.5000 0.1379
La ×4 at 0.0000 0.0000 0.1962
La ×2 at 0.5000 0.5000 0.5000
Cu ×8 at 0.0000 0.5000 0.0646
As ×4 at 0.5000 0.5000 0.0303
As ×4 at 0.0000 0.0000 0.0962
Cl ×4 at 0.5000 0.5000 0.2285
O ×8 at 0.5000 0.0000 0.1670
Volume 347.4 Å³ per formula unit, formation energy -2.155 eV/atom

CuPb6As2Cl7O6
Space group R3 (No. 146), 66 atoms in the conventional cell
Cell: a = 9.821 Å, c = 16.860 Å
Cu ×3 at 0.3333 0.6667 0.0389
As ×3 at 0.3333 0.6667 0.4275
As ×3 at 0.3333 0.6667 0.9004
Pb ×9 at 0.6498 0.5952 0.2309
Pb ×9 at 0.7285 0.9919 0.1068
Cl ×3 at 0.3333 0.6667 0.6643
Cl ×9 at 0.5993 0.8921 0.2531
Cl ×9 at 0.5370 0.6242 0.0811
O ×9 at 0.4493 0.8437 0.4821
O ×9 at 0.5054 0.7079 0.8487
Volume 469.5 Å³ per formula unit, formation energy -1.272 eV/atom